## Polymorphs of Li3V5O12 (computed, from a machine-learned potential, ±3 kcal/mol)

1) P1, 202.8 Å³ per formula unit, energy above the lowest 8.4 kcal/mol
   Li: 5 to 6 O at 1.91–2.25 Å
   V: 6 O at 1.67–2.25 Å, 0 to 1 V at 2.80 Å
   O: 0 to 2 Li at 1.91–2.25 Å, 2 to 3 V at 1.67–2.25 Å

2) P2_1/c, 240.0 Å³ per formula unit, energy above the lowest 0.0 kcal/mol
   Li: 4 O at 1.93–2.16 Å
   V: 4 to 6 O at 1.65–2.04 Å
   O: 2 V at 1.65–2.04 Å, 0 to 2 Li at 1.93–2.16 Å

3) C2, 226.5 Å³ per formula unit, energy above the lowest 5.5 kcal/mol
   Li: 4 to 6 O at 1.99–2.35 Å
   V: 4 to 6 O at 1.70–2.10 Å
   O: 2 V at 1.70–2.10 Å, 1 to 2 Li at 1.99–2.35 Å

4) P1, 188.6 Å³ per formula unit, energy above the lowest 2.5 kcal/mol
   Li: 6 O at 1.95–2.24 Å
   V: 6 O at 1.67–2.26 Å, 0 to 2 V at 2.84 Å
   O: 2 to 3 V at 1.67–2.26 Å, 1 to 2 Li at 1.95–2.24 Å

## Polymorphs of Mg3V (±0.6 kcal/mol)

a) P6_3/mmc, 80.0 Å³ per formula unit, energy above the lowest 0.0 kcal/mol
   Mg: 8 Mg at 2.98–3.14 Å, 4 V at 3.01–3.06 Å
   V: 12 Mg at 3.01–3.06 Å

b) Pmm2, 80.5 Å³ per formula unit, energy above the lowest 0.2 kcal/mol
   Mg: 8 Mg at 3.01–3.08 Å, 4 V at 3.09 Å
   Mg: 8 Mg at 2.97–3.22 Å, 4 V at 3.03 Å
   Mg: 2 V at 2.97 Å, 10 Mg at 2.97–3.22 Å
   V: 10 Mg at 2.97–3.10 Å, 2 V at 3.01 Å

c) Fm-3m, 80.2 Å³ per formula unit, energy above the lowest 2.6 kcal/mol
   Mg: 10 Mg at 2.96–3.42 Å, 4 V at 2.96 Å
   Mg: 8 Mg at 2.96 Å, 6 V at 3.42 Å
   V: 14 Mg at 2.96–3.42 Å

## Polymorphs of MgV5O10 (±2 kcal/mol)

A) P1, 173.7 Å³ per formula unit, relative energy 10.5 kcal/mol
   Mg: 5 O at 1.96–2.04 Å
   V: 6 O at 1.74–2.11 Å, 0 to 1 V at 2.83 Å
   O: 3 V at 1.74–2.11 Å, 0 to 1 Mg at 1.96–2.04 Å
B) P1, 172.8 Å³ per formula unit, relative energy 0.0 kcal/mol
   Mg: 5 O at 1.96–2.08 Å
   V: 6 O at 1.69–2.42 Å
   O: 3 V at 1.69–2.42 Å, 0 to 1 Mg at 1.96–2.08 Å
C) P1, 175.3 Å³ per formula unit, relative energy 17.1 kcal/mol
   Mg: 5 O at 1.95–2.00 Å
   V: 6 O at 1.73–2.25 Å, 0 to 1 V at 2.82 Å
   O: 3 V at 1.73–2.25 Å, 0 to 1 Mg at 1.95–2.00 Å

## Mg14VE (P-6m2), E = Mn, Co, Ni and Zn (±5 kJ/mol per atom)

compound: Mg14VMn, Mg14VCo, Mg14VNi, Mg14VZn
a (Å): 6.289, 6.233, 6.221, 6.271
c (Å): 10.047, 9.890, 9.873, 10.031
volume per formula unit (Å³): 344.1, 332.8, 330.9, 341.6
formation energy from the elements (kJ/mol): 162, 210, 154, 120

## Crystal structures (±0.05 eV per atom)

MgV2O4
Space group Fd-3m (No. 227), 56 atoms in the conventional cell, origin choice 2
Cell: a = 8.392 Å
Mg ×8 at 0.6250 0.1250 0.6250; neighbours 4 O at 1.96 Å
V ×16 at 0.5000 0.7500 0.7500; neighbours 6 O at 2.02 Å
O ×32 at 0.7401 0.7401 0.7401; neighbours 1 Mg at 1.96 Å, 3 V at 2.02 Å
Volume 73.9 Å³ per formula unit, formation energy -19.24 eV per formula unit
Same arrangement of atoms: SrSm2O4, MgSm2S4, MgFe2O4, CaV2S4

---

NaPrYSbO6
Space group F-43m (No. 216), 40 atoms in the conventional cell
Cell: a = 8.180 Å
Na ×4 at 0.7500 0.2500 0.2500; neighbours 12 O at 2.89 Å
Pr ×4 at 0.2500 0.7500 0.7500; neighbours 12 O at 2.89 Å
Y ×4 at 0.0000 0.0000 0.0000; neighbours 6 O at 2.15 Å
Sb ×4 at 0.0000 0.0000 0.5000; neighbours 6 O at 1.94 Å
O ×24 at 0.7371 0.0000 0.0000; neighbours 1 Sb at 1.94 Å, 1 Y at 2.15 Å, 2 Na at 2.89 Å, 2 Pr at 2.89 Å
Volume 136.8 Å³ per formula unit, formation energy -27.08 eV per formula unit
Same arrangement of atoms: SrCaAlBiO6, KBaEuWO6, SrNdCrZrO6, KCaCeFeO6

---

Mg3V4P6O24
Space group P-1 (No. 2), 37 atoms in the conventional cell
Cell: a = 6.311 Å, b = 7.872 Å, c = 9.280 Å, α = 105.40 °, β = 108.63 °, γ = 101.31 °
Mg ×1 at 0.0000 0.0000 0.0000; neighbours 6 O at 2.00–2.21 Å
Mg ×2 at 0.7204 0.1891 0.7111; neighbours 5 O at 1.99–2.07 Å
V ×2 at 0.6115 0.5375 0.8844; neighbours 6 O at 1.89–2.06 Å
V ×2 at 0.0468 0.7150 0.5223; neighbours 6 O at 1.90–2.08 Å
P ×2 at 0.7722 0.8554 0.2306; neighbours 4 O at 1.50–1.56 Å
P ×2 at 0.9117 0.4091 0.1663; neighbours 4 O at 1.48–1.56 Å
P ×2 at 0.3936 0.2305 0.3672; neighbours 4 O at 1.52–1.56 Å
O ×2 at 0.7719 0.7994 0.0572; neighbours 1 P at 1.55 Å, 1 V at 2.06 Å, 1 Mg at 2.21 Å
O ×2 at 0.4512 0.3677 0.2863; neighbours 1 P at 1.52 Å, 1 V at 1.89 Å
O ×2 at 0.9854 0.8181 0.3405; neighbours 1 P at 1.54 Å, 1 V at 2.02 Å, 1 Mg at 2.07 Å
O ×2 at 0.8944 0.2143 0.0857; neighbours 1 P at 1.48 Å, 1 Mg at 2.00 Å
O ×2 at 0.2681 0.0378 0.2354; neighbours 1 P at 1.53 Å, 2 Mg at 1.99–2.20 Å
O ×2 at 0.6271 0.2317 0.4931; neighbours 1 P at 1.56 Å, 1 Mg at 2.06 Å, 1 V at 2.08 Å
O ×2 at 0.9370 0.4583 0.3463; neighbours 1 P at 1.56 Å, 2 V at 2.05 Å
O ×2 at 0.5421 0.7368 0.2286; neighbours 1 P at 1.56 Å, 1 V at 2.01 Å, 1 Mg at 2.05 Å
O ×2 at 0.1232 0.5419 0.1632; neighbours 1 P at 1.54 Å, 1 Mg at 1.99 Å, 1 V at 2.03 Å
O ×2 at 0.2446 0.2804 0.4621; neighbours 1 P at 1.52 Å, 1 V at 1.90 Å
O ×2 at 0.7870 0.0555 0.2925; neighbours 1 P at 1.50 Å, 1 V at 1.94 Å
O ×2 at 0.6906 0.4601 0.0811; neighbours 1 P at 1.55 Å, 2 V at 2.02 Å
Volume 400.8 Å³ per formula unit, formation energy -101.82 eV per formula unit

---

CH3NS2Sb
Space group P-1 (No. 2), 32 atoms in the conventional cell
Cell: a = 7.926 Å, b = 8.166 Å, c = 8.958 Å, α = 81.75 °, β = 73.18 °, γ = 78.46 °
Sb ×2 at 0.8856 0.4607 0.7244; neighbours 3 S at 2.33–2.50 Å
Sb ×2 at 0.9264 0.9991 0.8241; neighbours 1 C at 2.22 Å, 2 S at 2.39–2.44 Å
H ×2 at 0.6664 0.0193 0.3128; neighbours 1 N at 1.03 Å
H ×2 at 0.4265 0.5991 0.3521; neighbours 1 S at 1.34 Å
H ×2 at 0.5696 0.2226 0.3697; neighbours 1 N at 1.03 Å
H ×2 at 0.3973 0.1323 0.0981; neighbours 1 S at 1.35 Å
H ×2 at 0.6997 0.5731 0.0857; neighbours 1 N at 1.04 Å
H ×2 at 0.1582 0.6965 0.6840; neighbours 1 C at 1.09 Å
C ×2 at 0.8381 0.1753 0.2982; neighbours 1 H at 1.09 Å, 1 N at 1.28 Å, 1 Sb at 2.22 Å
C ×2 at 0.6930 0.8020 0.1931; neighbours 1 N at 1.17 Å
S ×2 at 0.6500 0.5354 0.5819; neighbours 1 H at 1.34 Å, 1 Sb at 2.49 Å
S ×2 at 0.9941 0.1923 0.5959; neighbours 2 Sb at 2.39–2.50 Å
S ×2 at 0.7366 0.3487 0.9705; neighbours 1 Sb at 2.33 Å
S ×2 at 0.7064 0.8763 0.7535; neighbours 1 H at 1.35 Å, 1 Sb at 2.44 Å
N ×2 at 0.6819 0.1351 0.3333; neighbours 2 H at 1.03 Å, 1 C at 1.28 Å
N ×2 at 0.6950 0.6799 0.1389; neighbours 1 H at 1.04 Å, 1 C at 1.17 Å
Volume 135.4 Å³ per formula unit, formation energy 0.30 eV per formula unit

---

AgSnSe2
Space group R-3m (No. 166), 12 atoms in the conventional cell
Cell: a = 3.983 Å, c = 19.470 Å
Ag ×3 at 0.6667 0.3333 0.3333; neighbours 6 Se at 2.80 Å
Sn ×3 at 0.0000 0.0000 0.5000; neighbours 6 Se at 2.83 Å
Se ×6 at 0.3333 0.6667 0.4150; neighbours 3 Ag at 2.80 Å, 3 Sn at 2.83 Å
Volume 89.2 Å³ per formula unit, formation energy -1.39 eV per formula unit
Same arrangement of atoms: NaYbSe2, Sr2HN, LaCeN2, NaEuS2

---

TlSb3As2S8
Space group Pna2_1 (No. 33), 112 atoms in the conventional cell
Cell: a = 38.641 Å, b = 8.737 Å, c = 7.939 Å
Tl ×4 at 0.5321 0.0013 0.4482; neighbours 9 S at 3.16–3.53 Å
Tl ×4 at 0.7180 0.2533 0.3628; neighbours 9 S at 3.16–3.44 Å
Sb ×4 at 0.5699 0.2040 0.9518; neighbours 3 S at 2.47–2.55 Å
Sb ×4 at 0.5125 0.5514 0.4657; neighbours 3 S at 2.49–2.55 Å
Sb ×4 at 0.0626 0.7633 0.8727; neighbours 3 S at 2.45–2.50 Å
Sb ×4 at 0.8604 0.1938 0.1437; neighbours 5 S at 2.46–2.79 Å
Sb ×4 at 0.1771 0.5145 0.9256; neighbours 3 S at 2.48–2.53 Å
Sb ×4 at 0.2263 0.6988 0.3323; neighbours 4 S at 2.47–2.72 Å
As ×4 at 0.8716 0.7637 0.0961; neighbours 3 S at 2.25–2.33 Å
As ×4 at 0.8747 0.4654 0.7725; neighbours 3 S at 2.25–2.30 Å
As ×4 at 0.3903 0.4877 0.7742; neighbours 3 S at 2.26–2.31 Å
As ×4 at 0.1933 0.0310 0.9490; neighbours 3 S at 2.25–2.32 Å
S ×4 at 0.7506 0.9718 0.5547; neighbours 1 As at 2.32 Å, 1 Sb at 2.49 Å, 2 Tl at 3.16–3.33 Å
S ×4 at 0.5446 0.5440 0.0791; neighbours 2 Sb at 2.45–2.52 Å
S ×4 at 0.7316 0.9774 0.0898; neighbours 2 Sb at 2.47 Å, 2 Tl at 3.28 Å
S ×4 at 0.0067 0.7683 0.7161; neighbours 2 Sb at 2.50–2.55 Å, 2 Tl at 3.32 Å
S ×4 at 0.8308 0.4370 0.9665; neighbours 1 As at 2.30 Å, 2 Sb at 2.72–2.79 Å, 1 Tl at 3.44 Å
S ×4 at 0.0181 0.2347 0.7770; neighbours 2 Sb at 2.49 Å, 2 Tl at 3.32–3.53 Å
S ×4 at 0.5843 0.6985 0.4271; neighbours 1 As at 2.26 Å, 1 Sb at 2.74 Å, 1 Tl at 3.33 Å
S ×4 at 0.8577 0.2867 0.5850; neighbours 1 As at 2.25 Å, 1 Sb at 2.53 Å
S ×4 at 0.1481 0.3335 0.1228; neighbours 1 As at 2.30 Å, 1 Sb at 2.49 Å, 1 Tl at 3.39 Å
S ×4 at 0.3835 0.5624 0.2966; neighbours 1 As at 2.25 Å, 1 Sb at 2.70 Å
S ×4 at 0.0847 0.1956 0.4066; neighbours 2 As at 2.29–2.31 Å, 1 Tl at 3.35 Å
S ×4 at 0.6610 0.5223 0.4206; neighbours 1 As at 2.30 Å, 1 Sb at 2.46 Å, 1 Tl at 3.25 Å
S ×4 at 0.9010 0.5616 0.2240; neighbours 1 As at 2.33 Å, 1 Sb at 2.47 Å, 1 Tl at 3.43 Å
S ×4 at 0.2017 0.8300 0.7729; neighbours 1 As at 2.27 Å, 1 Sb at 2.62 Å, 1 Tl at 3.27 Å
S ×4 at 0.0457 0.5503 0.0559; neighbours 2 Sb at 2.45–2.55 Å, 2 Tl at 3.16–3.19 Å
S ×4 at 0.7952 0.7699 0.2780; neighbours 1 As at 2.25 Å, 1 Sb at 2.71 Å, 1 Tl at 3.34 Å
Volume 335.0 Å³ per formula unit, formation energy -3.94 eV per formula unit